Relaxed crystal structures (calculated, ±0.07 eV/atom)

### CdHgS4
Space group I-4 (No. 82), 12 atoms in the conventional cell
Cell: a = 9.636 Å, c = 2.985 Å
Cd ×2 at 0.5000 0.0000 0.2500; neighbours 2 Cd at 2.98 Å
Hg ×2 at 0.0000 0.0000 0.0000; neighbours 8 S at 2.99–3.16 Å
S ×8 at 0.6771 0.2853 0.0600; neighbours 2 S at 2.16 Å, 2 Hg at 2.99–3.16 Å
Volume 138.6 Å³ per formula unit, formation energy 0.357 eV/atom

---

### ScCdHg2
Space group Fm-3m (No. 225), 16 atoms in the conventional cell
Cell: a = 6.856 Å
Sc ×4 at 0.5000 0.5000 0.5000; neighbours 8 Hg at 2.97 Å, 6 Cd at 3.43 Å
Cd ×4 at 0.0000 0.0000 0.0000; neighbours 8 Hg at 2.97 Å, 6 Sc at 3.43 Å
Hg ×8 at 0.7500 0.2500 0.2500; neighbours 4 Cd at 2.97 Å, 4 Sc at 2.97 Å
Volume 80.6 Å³ per formula unit, formation energy -0.385 eV/atom

---

### CdHg4Se5
Space group I-4m2 (No. 119), 20 atoms in the conventional cell
Cell: a = 4.301 Å, c = 30.382 Å
Cd ×2 at 0.5000 0.5000 0.0000; neighbours 4 Se at 2.62 Å
Hg ×4 at 0.0000 0.0000 0.9003; neighbours 4 Se at 2.64 Å
Hg ×4 at 0.5000 0.5000 0.8001; neighbours 4 Se at 2.63 Å
Se ×2 at 0.0000 0.5000 0.7500; neighbours 4 Hg at 2.63 Å
Se ×4 at 0.5000 0.0000 0.6499; neighbours 4 Hg at 2.63 Å
Se ×4 at 0.0000 0.5000 0.5495; neighbours 2 Cd at 2.62 Å, 2 Hg at 2.64 Å
Volume 281.1 Å³ per formula unit, formation energy -0.369 eV/atom

---

### CdHgSe2
Space group P-4m2 (No. 115), 4 atoms in the conventional cell
Cell: a = 4.299 Å, c = 6.064 Å
Cd ×1 at 0.5000 0.5000 0.0000; neighbours 4 Se at 2.62 Å
Hg ×1 at 0.0000 0.0000 0.5000; neighbours 4 Se at 2.64 Å
Se ×2 at 0.0000 0.5000 0.7519; neighbours 2 Cd at 2.62 Å, 2 Hg at 2.64 Å
Volume 112.1 Å³ per formula unit, formation energy -0.510 eV/atom

---

### SrCdHg2
Space group Fm-3m (No. 225), 16 atoms in the conventional cell
Cell: a = 7.370 Å
Sr ×4 at 0.5000 0.5000 0.5000; neighbours 8 Hg at 3.19 Å, 6 Cd at 3.69 Å
Cd ×4 at 0.5000 0.0000 0.5000; neighbours 8 Hg at 3.19 Å, 6 Sr at 3.69 Å
Hg ×8 at 0.7500 0.7500 0.7500; neighbours 4 Sr at 3.19 Å, 4 Cd at 3.19 Å
Volume 100.1 Å³ per formula unit, formation energy -0.426 eV/atom

---

### CdHgTe2
Space group R3m (No. 160), 12 atoms in the conventional cell
Cell: a = 4.573 Å, c = 22.372 Å
Cd ×3 at 0.6667 0.3333 0.3336; neighbours 4 Te at 2.80 Å
Hg ×3 at 0.0000 0.0000 0.5000; neighbours 4 Te at 2.80 Å
Te ×3 at 0.3333 0.6667 0.5417; neighbours 3 Hg at 2.80 Å, 1 Cd at 2.80 Å
Te ×3 at 0.0000 0.0000 0.3748; neighbours 3 Cd at 2.80 Å, 1 Hg at 2.80 Å
Volume 135.1 Å³ per formula unit, formation energy -0.365 eV/atom

---

### CdHg4Te5
Space group Immm (No. 71), 20 atoms in the conventional cell
Cell: a = 4.246 Å, b = 5.988 Å, c = 21.259 Å
Cd ×2 at 0.5000 0.0000 0.0000; neighbours 6 Te at 2.98 Å
Hg ×4 at 0.5000 0.0000 0.6000; neighbours 6 Te at 2.99 Å
Hg ×4 at 0.0000 0.5000 0.7008; neighbours 6 Te at 2.99–3.04 Å
Te ×4 at 0.5000 0.5000 0.8006; neighbours 6 Hg at 2.99 Å
Te ×4 at 0.0000 0.0000 0.9016; neighbours 2 Cd at 2.98 Å, 4 Hg at 2.99–3.04 Å
Te ×2 at 0.0000 0.0000 0.5000; neighbours 2 Cd at 2.99 Å, 4 Hg at 3.00 Å
Volume 270.2 Å³ per formula unit, formation energy -0.151 eV/atom

---

### ThCdHg2
Space group Fm-3m (No. 225), 16 atoms in the conventional cell
Cell: a = 7.243 Å
Th ×4 at 0.0000 0.0000 0.5000; neighbours 8 Hg at 3.14 Å, 6 Cd at 3.62 Å, 12 Th at 5.12 Å
Cd ×4 at 0.0000 0.0000 0.0000; neighbours 8 Hg at 3.14 Å, 6 Th at 3.62 Å
Hg ×8 at 0.7500 0.7500 0.7500; neighbours 4 Cd at 3.14 Å, 4 Th at 3.14 Å
Volume 95.0 Å³ per formula unit, formation energy -0.352 eV/atom

Relaxed crystal structures (±0.05 eV/atom)

### TmCdHg2
Space group Fm-3m (No. 225), 16 atoms in the conventional cell
Cell: a = 7.011 Å
Tm ×4 at 0.5000 0.5000 0.0000; neighbours 8 Hg at 3.04 Å, 6 Cd at 3.51 Å
Cd ×4 at 0.5000 0.5000 0.5000; neighbours 8 Hg at 3.04 Å, 6 Tm at 3.51 Å
Hg ×8 at 0.2500 0.2500 0.2500; neighbours 4 Cd at 3.04 Å, 4 Tm at 3.04 Å
Volume 86.2 Å³ per formula unit, formation energy -0.475 eV/atom
Same arrangement of atoms: Li2SrCa, Be2PtZn, CaMgTl2, BaSrTl2

### Y2CdHg
Space group Fm-3m (No. 225), 16 atoms in the conventional cell
Cell: a = 7.366 Å
Y ×8 at 0.2500 0.7500 0.7500; neighbours 4 Hg at 3.19 Å, 4 Cd at 3.19 Å, 6 Y at 3.68 Å
Cd ×4 at 0.0000 0.0000 0.5000; neighbours 8 Y at 3.19 Å
Hg ×4 at 0.5000 0.0000 0.5000; neighbours 8 Y at 3.19 Å
Volume 99.9 Å³ per formula unit, formation energy -0.524 eV/atom
Same arrangement of atoms: Ho2RuAl, Tm2CuGa, LiEr2Tc, Ba2CdSn

### YCdHg2
Space group Fm-3m (No. 225), 16 atoms in the conventional cell
Cell: a = 7.046 Å
Y ×4 at 0.5000 0.0000 0.5000; neighbours 8 Hg at 3.05 Å, 6 Cd at 3.52 Å
Cd ×4 at 0.5000 0.5000 0.5000; neighbours 8 Hg at 3.05 Å, 6 Y at 3.52 Å
Hg ×8 at 0.2500 0.2500 0.2500; neighbours 4 Cd at 3.05 Å, 4 Y at 3.05 Å
Volume 87.5 Å³ per formula unit, formation energy -0.516 eV/atom
Same arrangement of atoms: SrLaAg2, ScAuZn2, LaPrZn2, ZrNi2Sb

### Y2CdHg
Space group P4/mmm (No. 123), 4 atoms in the conventional cell
Cell: a = 5.201 Å, c = 3.696 Å
Y ×2 at 0.0000 0.5000 0.5000; neighbours 4 Cd at 3.19 Å, 4 Hg at 3.19 Å, 6 Y at 3.68–3.70 Å
Cd ×1 at 0.5000 0.5000 0.0000; neighbours 8 Y at 3.19 Å
Hg ×1 at 0.0000 0.0000 0.0000; neighbours 8 Y at 3.19 Å
Volume 100.0 Å³ per formula unit, formation energy -0.528 eV/atom
Same arrangement of atoms: Ba2PdAu, Ca2HgTl, Y2CuIn, Sr2AgZn

### Ho11Cd45
Space group F-43m (No. 216), 448 atoms in the conventional cell
Cell: a = 21.337 Å
Ho ×4 at 0.0000 0.0000 0.0000
Ho ×48 at 0.9859 0.8256 0.1744
Ho ×4 at 0.7500 0.7500 0.2500
Ho ×16 at 0.5933 0.5933 0.4067
Ho ×16 at 0.3393 0.8393 0.1607
Cd ×16 at 0.9164 0.9164 0.0836
Cd ×16 at 0.0875 0.5875 0.4125
Cd ×24 at 0.5000 0.0000 0.6568
Cd ×48 at 0.6096 0.7040 0.2960
Cd ×16 at 0.8360 0.8360 0.1640
Cd ×48 at 0.7371 0.5637 0.4363
Cd ×4 at 0.5000 0.0000 0.0000
Cd ×48 at 0.3594 0.9546 0.0454
Cd ×48 at 0.4873 0.8271 0.1729
Cd ×4 at 0.2500 0.7500 0.2500
Cd ×16 at 0.1704 0.6704 0.3296
Cd ×24 at 0.2500 0.7500 0.4101
Cd ×48 at 0.2350 0.5843 0.4157
Volume 1214.3 Å³ per formula unit, formation energy -0.265 eV/atom
Same arrangement of atoms: Sm11Hg45, Nd11Hg45, Y11Cd45, Nd11Cd45

### HoCd3
Space group P6_3/mmc (No. 194), 8 atoms in the conventional cell
Cell: a = 6.491 Å, c = 4.901 Å
Ho ×2 at 0.3333 0.6667 0.7500; neighbours 12 Cd at 3.12–3.25 Å, 6 Ho at 4.48 Å
Cd ×6 at 0.8382 0.1618 0.7500; neighbours 8 Cd at 3.05–3.34 Å, 4 Ho at 3.12–3.25 Å
Volume 89.5 Å³ per formula unit, formation energy -0.305 eV/atom
Same arrangement of atoms: PrEr3, WOs3